## Bond lengths by coordination number (calculated, machine-learned potential)

bond  neighbours  average length, median (Å)  average length, middle 80% (Å)  crystals  example
Y–O   3           2.21                        2.16–2.22                       4         Y16Ti16O35
Ag–O  3           2.31                        2.26–2.49                       110       Ag9Ge2NO11
Cd–O  3           2.29                        2.14–2.41                       10        CsCdN3O6

* * *

| bond | neighbours | average length, median (Å) | average length, middle 80% (Å) | crystals | example |
| --- | --- | --- | --- | --- | --- |
| Y–O | 4 | 2.16 | 2.13–2.25 | 33 | Dy2Y2O5 |
| Zr–O | 4 | 2.04 | 1.97–2.14 | 7 | Nd12Zr12O37 |
| Nb–O | 4 | 1.89 | 1.84–2.04 | 51 | LiNbVO4 |
| Mo–O | 4 | 1.77 | 1.76–1.79 | 699 | Ag2Zn2Mo3O12 |
| Tc–O | 4 | 1.72 | 1.72–2.06 | 14 | CsTcO4 |
| Ru–O | 4 | 1.77 | 1.72–1.98 | 22 | KRuO4 |
| Rh–O | 4 | 2.02 | 1.90–2.05 | 4 | Sr6Nd4Mn3Rh2O20 |
| Pd–O | 4 | 2.01 | 1.99–2.04 | 143 | MgCuPdO2 |
| Ag–O | 4 | 2.36 | 2.00–2.49 | 252 | LiAg2TaNbO6 |
| Cd–O | 4 | 2.19 | 2.13–2.27 | 104 | Na2CdO2 |

* * *

Y–O: neighbours 6; average length, median 2.24 Å; average length, middle 80% 2.19–2.29 Å; crystals 906; example Na8Y3NbSi4P2O24. Zr–O: neighbours 6; average length, median 2.08 Å; average length, middle 80% 2.05–2.11 Å; crystals 1127; example NaAlZrP2SO12. Nb–O: neighbours 6; average length, median 1.99 Å; average length, middle 80% 1.96–2.03 Å; crystals 2030; example Zn2Bi3Nb3O14. Mo–O: neighbours 6; average length, median 1.99 Å; average length, middle 80% 1.91–2.10 Å; crystals 482; example Sm3MoO7. Tc–O: neighbours 6; average length, median 1.99 Å; average length, middle 80% 1.92–2.06 Å; crystals 37; example KTcO3. Ru–O: neighbours 6; average length, median 1.98 Å; average length, middle 80% 1.94–2.04 Å; crystals 388; example Sr4MgY2Ru2O12. Rh–O: neighbours 6; average length, median 2.03 Å; average length, middle 80% 1.99–2.07 Å; crystals 170; example RhP3O9. Pd–O: neighbours 6; average length, median 2.03 Å; average length, middle 80% 2.00–2.19 Å; crystals 41; example Pd2BiO4. Ag–O: neighbours 6; average length, median 2.50 Å; average length, middle 80% 2.13–2.58 Å; crystals 188; example Ag3RuO4. Cd–O: neighbours 6; average length, median 2.29 Å; average length, middle 80% 2.21–2.35 Å; crystals 447; example MgCd2V2O7.

* * *

Y–O: neighbours 8; average length, median 2.38 Å; average length, middle 80% 2.34–2.43 Å; crystals 508; example Ba3Cu6LaY2O14. Zr–O: neighbours 8; average length, median 2.21 Å; average length, middle 80% 2.18–2.25 Å; crystals 115; example ThZr2U2O10. Nb–O: neighbours 8; average length, median 2.10 Å; average length, middle 80% 2.02–2.17 Å; crystals 14; example MgBi3NbO7. Mo–O: neighbours 8; average length, median 1.96 Å; average length, middle 80% 1.95–2.15 Å; crystals 6; example Na2MoH8O12. Ag–O: neighbours 8; average length, median 2.57 Å; average length, middle 80% 2.40–2.64 Å; crystals 29; example AgSnO3. Cd–O: neighbours 8; average length, median 2.42 Å; average length, middle 80% 2.38–2.46 Å; crystals 42; example Cd3Sc2Ge3O12.